# Relaxed crystal structures (calculated, ±1.5 kcal/mol per atom)

### UH2CP2O7
Space group Pbca (No. 61), 104 atoms in the conventional cell
Cell: a = 8.665 Å, b = 10.759 Å, c = 13.696 Å
U ×8; neighbours 7 O at 1.79–2.28 Å
P ×8; neighbours 3 O at 1.50–1.57 Å, 1 C at 1.79 Å
P ×8; neighbours 3 O at 1.52–1.53 Å, 1 C at 1.81 Å
H ×8; neighbours 1 C at 1.09 Å
H ×8; neighbours 1 C at 1.09 Å
C ×8; neighbours 2 H at 1.09 Å, 2 P at 1.79 Å
O ×8; neighbours 1 P at 1.57 Å, 1 U at 2.09 Å
O ×8; neighbours 1 P at 1.52 Å, 1 U at 2.23 Å
O ×8; neighbours 1 P at 1.53 Å, 1 U at 2.22 Å
O ×8; neighbours 1 P at 1.51 Å, 1 U at 2.28 Å
O ×8; neighbours 1 U at 1.79 Å
O ×8; neighbours 1 P at 1.50 Å, 1 U at 2.28 Å
O ×8; neighbours 1 P at 1.52 Å, 1 U at 2.26 Å
Volume 159.6 Å³ per formula unit, formation energy -622 kcal/mol

---

### Na4As2O7
Space group C2/c (No. 15), 52 atoms in the conventional cell
Cell: a = 5.939 Å, b = 10.052 Å, c = 12.230 Å, β = 92.93 °
Na ×8; neighbours 6 O at 2.34–3.01 Å
Na ×8; neighbours 5 O at 2.24–2.82 Å
As ×8; neighbours 4 O at 1.66–1.78 Å
O ×8; neighbours 1 As at 1.66 Å, 3 Na at 2.34–2.42 Å
O ×8; neighbours 1 As at 1.66 Å, 3 Na at 2.24–2.39 Å
O ×8; neighbours 1 As at 1.66 Å, 3 Na at 2.34–2.45 Å
O ×4; neighbours 2 As at 1.78 Å, 4 Na at 2.82–3.01 Å
Volume 182.3 Å³ per formula unit, formation energy -577 kcal/mol

---

### Ba2TeO
Space group P4/nmm (No. 129), 8 atoms in the conventional cell
Cell: a = 5.018 Å, c = 9.926 Å
Ba ×2; neighbours 1 O at 2.44 Å, 5 Te at 3.57–3.63 Å
Ba ×2; neighbours 4 O at 2.66 Å, 4 Te at 3.89 Å
Te ×2; neighbours 9 Ba at 3.57–3.89 Å
O ×2; neighbours 5 Ba at 2.44–2.66 Å
Volume 125.0 Å³ per formula unit, formation energy -232 kcal/mol
Same arrangement of atoms: SrTiN2

---

### TmNi2Sn
Space group Fm-3m (No. 225), 16 atoms in the conventional cell
Cell: a = 6.367 Å
Tm ×4; neighbours 8 Ni at 2.76 Å, 6 Sn at 3.18 Å, 12 Tm at 4.50 Å
Ni ×8; neighbours 4 Tm at 2.76 Å, 4 Sn at 2.76 Å
Sn ×4; neighbours 8 Ni at 2.76 Å, 6 Tm at 3.18 Å
Volume 64.5 Å³ per formula unit, formation energy -54 kcal/mol
Same arrangement of atoms: YbEuPt2, MgDyZn2, MgTbZn2